PrN3O15 polymorphs (computed, ±3 kcal/mol)

a) P-1, 288.1 Å³ per formula unit, energy above the lowest 1.9 kcal/mol; a = 7.785 Å, b = 8.162 Å, c = 9.232 Å, α = 85.7 °, β = 88.9 °, γ = 80.1 °
   Pr: 9 O at 2.39–2.93 Å
   N: 3 O at 1.19–1.32 Å
   O: 0 to 1 N at 1.19–1.32 Å, 0 to 2 Pr at 2.39–2.93 Å, 0 to 1 O at 1.20 Å

b) P-1, 295.5 Å³ per formula unit, energy above the lowest 32.5 kcal/mol; a = 8.540 Å, b = 8.704 Å, c = 9.270 Å, α = 117.7 °, β = 90.3 °, γ = 102.6 °
   Pr: 10 O at 2.41–2.77 Å
   N: 3 O at 1.19–1.32 Å
   O: 0 to 1 N at 1.19–1.32 Å, 0 to 2 Pr at 2.41–2.77 Å, 0 to 2 O at 1.21–1.29 Å

c) P-1, 293.5 Å³ per formula unit, energy above the lowest 58.5 kcal/mol; a = 4.773 Å, b = 11.392 Å, c = 11.667 Å, α = 69.4 °, β = 83.2 °, γ = 82.5 °
   Pr: 10 O at 2.44–2.70 Å
   N: 1 to 3 O at 1.19–1.32 Å, 0 to 1 N at 1.18 Å
   O: 0 to 1 N at 1.19–1.32 Å, 0 to 2 Pr at 2.44–2.70 Å, 0 to 1 O at 1.21–1.34 Å

d) P-1, 280.7 Å³ per formula unit, energy above the lowest 0.0 kcal/mol; a = 6.545 Å, b = 8.031 Å, c = 10.874 Å, α = 83.7 °, β = 85.1 °, γ = 82.2 °
   Pr: 9 O at 2.42–2.81 Å
   N: 3 O at 1.20–1.31 Å
   O: 0 to 1 N at 1.20–1.31 Å, 0 to 2 Pr at 2.42–2.81 Å, 0 to 1 O at 1.20 Å

* * *

Mixtures of solids and their lowest-energy products at 0 K

PrN + La: no products of lower energy found
7 V2O5 + 5 Re -> 3 V3O5 + 5 VReO4   −195 ± 18 kcal/mol
HfO2 + CaO -> CaHfO3   −10 ± 1.9 kcal/mol
CdI2 + Sm -> Cd + SmI2   −78 ± 1.8 kcal/mol
TcI4 + 4 Na -> Tc + 4 NaI   −263 ± 4 kcal/mol
EuBr2 + ThBr4: no products of lower energy found
SnCl2 + Mg -> Sn + MgCl2   −74 ± 1.8 kcal/mol
3 SnS2 + 4 Pr -> 3 Sn + 2 Pr2S3   −453 ± 10 kcal/mol

* * *

Relaxed crystal structures (±0.03 eV per atom)

### Pr2N12O27
Space group P4_132 (No. 213), 164 atoms in the conventional cell
Cell: a = 13.629 Å
Pr ×8 at 0.0623 0.0623 0.0623; neighbours 12 O at 2.38–2.64 Å
N ×24 at 0.0817 0.4315 0.3608; neighbours 3 O at 1.19–1.29 Å
N ×12 at 0.1250 0.2103 0.4603
N ×12 at 0.1250 0.0221 0.2721; neighbours 3 O at 1.23–1.29 Å
O ×12 at 0.1250 0.9552 0.2052; neighbours 1 N at 1.29 Å, 2 Pr at 2.58 Å
O ×24 at 0.0997 0.1052 0.2475; neighbours 1 N at 1.23 Å, 1 Pr at 2.64 Å
O ×24 at 0.0257 0.4090 0.4321; neighbours 1 N at 1.27 Å, 1 Pr at 2.41 Å
O ×24 at 0.1426 0.3783 0.3276; neighbours 1 N at 1.19 Å
O ×24 at 0.0659 0.5184 0.3275; neighbours 1 N at 1.29 Å, 1 Pr at 2.38 Å
Volume 632.9 Å³ per formula unit, formation energy -8.20 eV per formula unit

---

### PrN3O15
Space group P-1 (No. 2), 38 atoms in the conventional cell
Cell: a = 6.545 Å, b = 8.031 Å, c = 10.874 Å, α = 83.71 °, β = 85.06 °, γ = 82.22 °
Pr ×2 at 0.9519 0.9929 0.3083; neighbours 9 O at 2.42–2.81 Å
N ×2 at 0.1795 0.8829 0.0897; neighbours 3 O at 1.20–1.28 Å
N ×2 at 0.9203 0.7155 0.5077; neighbours 3 O at 1.20–1.31 Å
N ×2 at 0.5040 0.9686 0.6769; neighbours 3 O at 1.24–1.26 Å
O ×2 at 0.2814 0.8375 0.9998; neighbours 1 N at 1.20 Å
O ×2 at 0.1238 0.7795 0.1807; neighbours 1 N at 1.28 Å, 1 Pr at 2.42 Å
O ×2 at 0.1167 0.0393 0.1018; neighbours 1 N at 1.28 Å, 1 Pr at 2.42 Å
O ×2 at 0.8387 0.7236 0.4065; neighbours 1 N at 1.26 Å, 1 Pr at 2.48 Å
O ×2 at 0.0384 0.8329 0.5135; neighbours 1 N at 1.31 Å, 2 Pr at 2.52 Å
O ×2 at 0.8954 0.6119 0.5936; neighbours 1 N at 1.20 Å
O ×2 at 0.4028 0.8969 0.6094; neighbours 1 N at 1.26 Å, 1 Pr at 2.50 Å
O ×2 at 0.6939 0.9596 0.6573; neighbours 1 N at 1.24 Å, 1 Pr at 2.47 Å
O ×2 at 0.4081 0.0470 0.7613; neighbours 1 N at 1.25 Å, 1 Pr at 2.61 Å
O ×2 at 0.3219 0.3844 0.0392; neighbours 1 O at 1.21 Å
O ×2 at 0.8346 0.3268 0.2097; neighbours 1 O at 1.20 Å, 1 Pr at 2.81 Å
O ×2 at 0.5945 0.3538 0.6004; neighbours 1 O at 1.20 Å
O ×2 at 0.1020 0.5423 0.8295; neighbours 1 O at 1.20 Å
O ×2 at 0.3674 0.3435 0.1443; neighbours 1 O at 1.21 Å
O ×2 at 0.5028 0.4517 0.6686; neighbours 1 O at 1.20 Å
Volume 280.7 Å³ per formula unit, formation energy -12.41 eV per formula unit

---

### PrN3O15
Space group P-1 (No. 2), 38 atoms in the conventional cell
Cell: a = 8.540 Å, b = 8.704 Å, c = 9.270 Å, α = 117.68 °, β = 90.30 °, γ = 102.60 °
Pr ×2 at 0.7500 0.0541 0.5711; neighbours 10 O at 2.41–2.77 Å
N ×2 at 0.7691 0.4268 0.6966; neighbours 3 O at 1.20–1.29 Å
N ×2 at 0.4959 0.9486 0.7463; neighbours 3 O at 1.19–1.32 Å
N ×2 at 0.0762 0.1133 0.7221; neighbours 3 O at 1.23–1.29 Å
O ×2 at 0.6736 0.3311 0.7465; neighbours 1 N at 1.28 Å, 1 Pr at 2.44 Å
O ×2 at 0.8617 0.3450 0.5947; neighbours 1 N at 1.29 Å, 1 Pr at 2.41 Å
O ×2 at 0.7714 0.5804 0.7396; neighbours 1 N at 1.20 Å
O ×2 at 0.6435 0.9969 0.7986; neighbours 1 N at 1.25 Å, 1 Pr at 2.52 Å
O ×2 at 0.4677 0.9433 0.6035; neighbours 1 N at 1.32 Å, 2 Pr at 2.47 Å
O ×2 at 0.3876 0.9095 0.8131; neighbours 1 N at 1.19 Å
O ×2 at 0.9913 0.2129 0.8042; neighbours 1 N at 1.23 Å, 1 Pr at 2.60 Å
O ×2 at 0.0055 0.9525 0.6131; neighbours 1 N at 1.29 Å, 2 Pr at 2.62–2.70 Å
O ×2 at 0.2249 0.1624 0.7324; neighbours 1 N at 1.24 Å, 1 Pr at 2.60 Å
O ×2 at 0.7858 0.6166 0.4226; neighbours 2 O at 1.24–1.29 Å
O ×2 at 0.5199 0.6978 0.9828; neighbours 1 O at 1.21 Å
O ×2 at 0.9365 0.0093 0.0270; neighbours 1 O at 1.21 Å
O ×2 at 0.6752 0.6962 0.4917; neighbours 1 O at 1.29 Å, 1 Pr at 2.77 Å
O ×2 at 0.7594 0.4548 0.3824; neighbours 1 O at 1.24 Å
O ×2 at 0.4128 0.5676 0.8978; neighbours 1 O at 1.21 Å
Volume 295.5 Å³ per formula unit, formation energy -11.00 eV per formula unit

---

### PrNO5
Space group P1 (No. 1), 14 atoms in the conventional cell
Cell: a = 4.142 Å, b = 5.819 Å, c = 7.157 Å, α = 85.65 °, β = 88.08 °, γ = 89.46 °
Pr ×1 at 0.8490 0.8740 0.3417; neighbours 9 O at 2.08–2.89 Å
Pr ×1 at 0.3181 0.1561 0.6665; neighbours 10 O at 2.27–3.23 Å
N ×1 at 0.3671 0.7325 0.9835; neighbours 3 O at 1.24 Å
N ×1 at 0.8621 0.2585 0.0205; neighbours 3 O at 1.23–1.26 Å
O ×1 at 0.9885 0.5050 0.4975; neighbours 1 O at 1.32 Å, 2 Pr at 2.42–2.67 Å
O ×1 at 0.6689 0.5115 0.5004; neighbours 1 O at 1.32 Å, 2 Pr at 2.43–2.71 Å
O ×1 at 0.8227 0.0290 0.5950; neighbours 3 Pr at 2.08–2.28 Å
O ×1 at 0.3335 0.9634 0.3864; neighbours 3 Pr at 2.12–2.37 Å
O ×1 at 0.2178 0.6254 0.1158; neighbours 1 N at 1.24 Å, 1 Pr at 2.68 Å
O ×1 at 0.7617 0.3591 0.8736; neighbours 1 N at 1.25 Å, 2 Pr at 2.73–2.98 Å
O ×1 at 0.2714 0.7345 0.8200; neighbours 1 N at 1.25 Å, 1 Pr at 2.62 Å
O ×1 at 0.7240 0.2736 0.1745; neighbours 1 N at 1.23 Å, 1 Pr at 2.59 Å
O ×1 at 0.6150 0.8447 0.0132; neighbours 1 N at 1.25 Å, 2 Pr at 2.59–3.23 Å
O ×1 at 0.1110 0.1327 0.0112; neighbours 1 N at 1.26 Å, 2 Pr at 2.58–2.89 Å
Volume 85.9 Å³ per formula unit, formation energy -10.12 eV per formula unit

---

### PrNS2O12
Space group P2_1/c (No. 14), 64 atoms in the conventional cell
Cell: a = 6.111 Å, b = 25.231 Å, c = 6.632 Å, β = 105.08 °
Pr ×4 at 0.2974 0.3207 0.5303; neighbours 9 O at 2.37–2.93 Å
S ×4 at 0.2187 0.1994 0.5415; neighbours 4 O at 1.46–1.50 Å
S ×4 at 0.7522 0.3785 0.5850; neighbours 4 O at 1.44–1.50 Å
N ×4 at 0.7149 0.1414 0.5637; neighbours 1 O at 1.07 Å
O ×4 at 0.7210 0.0991 0.5623; neighbours 1 N at 1.07 Å
O ×4 at 0.5449 0.3836 0.4083; neighbours 1 S at 1.49 Å, 1 Pr at 2.47 Å
O ×4 at 0.9316 0.7405 0.0745; neighbours 1 S at 1.46 Å, 1 Pr at 2.46 Å
O ×4 at 0.3286 0.4256 0.7259; neighbours 1 O at 1.27 Å, 1 Pr at 2.93 Å
O ×4 at 0.7797 0.0067 0.7905; neighbours 1 O at 1.25 Å
O ×4 at 0.1050 0.1637 0.6575; neighbours 1 S at 1.47 Å, 1 Pr at 2.48 Å
O ×4 at 0.6921 0.3353 0.7169; neighbours 1 S at 1.50 Å, 1 Pr at 2.44 Å
O ×4 at 0.3172 0.3318 0.8993; neighbours 1 S at 1.47 Å, 1 Pr at 2.44 Å
O ×4 at 0.4023 0.2272 0.6995; neighbours 1 S at 1.50 Å, 2 Pr at 2.62–2.72 Å
O ×4 at 0.8099 0.4264 0.7050; neighbours 1 S at 1.44 Å
O ×4 at 0.7733 0.9638 0.8844; neighbours 2 O at 1.25–1.27 Å
O ×4 at 0.9389 0.3606 0.4978; neighbours 1 S at 1.48 Å, 1 Pr at 2.37 Å
Volume 246.8 Å³ per formula unit, formation energy -21.38 eV per formula unit

---

### PrNS2O8
Space group P-1 (No. 2), 24 atoms in the conventional cell
Cell: a = 5.950 Å, b = 6.798 Å, c = 9.321 Å, α = 79.02 °, β = 88.62 °, γ = 88.03 °
Pr ×2 at 0.2401 0.1967 0.2004; neighbours 8 O at 2.31–2.96 Å
S ×2 at 0.2530 0.7280 0.0479; neighbours 4 O at 1.46 Å
S ×2 at 0.2401 0.8276 0.5801; neighbours 4 O at 1.43–1.70 Å
N ×2 at 0.3283 0.0909 0.7370; neighbours 1 O at 1.32 Å
O ×2 at 0.1670 0.0129 0.6737; neighbours 1 N at 1.32 Å, 1 S at 1.70 Å, 1 Pr at 2.96 Å
O ×2 at 0.9137 0.2861 0.0630; neighbours 1 S at 1.47 Å, 1 Pr at 2.35 Å
O ×2 at 0.4778 0.7491 0.9790; neighbours 1 S at 1.47 Å, 1 Pr at 2.33 Å
O ×2 at 0.1974 0.9032 0.1140; neighbours 1 S at 1.47 Å, 1 Pr at 2.31 Å
O ×2 at 0.2503 0.5478 0.1623; neighbours 1 S at 1.46 Å, 1 Pr at 2.35 Å
O ×2 at 0.2772 0.9303 0.4330; neighbours 1 S at 1.43 Å, 1 Pr at 2.56 Å
O ×2 at 0.4369 0.7313 0.6510; neighbours 1 S at 1.43 Å, 1 Pr at 2.51 Å
O ×2 at 0.9628 0.2832 0.3943; neighbours 1 S at 1.44 Å, 1 Pr at 2.56 Å
Volume 184.9 Å³ per formula unit, formation energy -19.31 eV per formula unit

---

### PrN3S3O9
Space group P6_3/m (No. 176), 32 atoms in the conventional cell
Cell: a = 9.806 Å, c = 5.841 Å
Pr ×2 at 0.3333 0.6667 0.2500; neighbours 9 O at 2.44–2.54 Å
S ×6 at 0.9155 0.3196 0.2500; neighbours 3 O at 1.44 Å, 1 N at 1.68 Å
N ×6 at 0.8568 0.1269 0.2500; neighbours 1 S at 1.68 Å
O ×6 at 0.6025 0.6874 0.2500; neighbours 1 S at 1.44 Å, 1 Pr at 2.54 Å
O ×12 at 0.8497 0.3446 0.4566; neighbours 1 S at 1.45 Å, 1 Pr at 2.44 Å
Volume 243.2 Å³ per formula unit, formation energy -14.11 eV per formula unit

---

### Pr3NSe2O
Space group Cm (No. 8), 42 atoms in the conventional cell
Cell: a = 24.430 Å, b = 4.021 Å, c = 9.431 Å, β = 95.72 °
Pr ×2 at 0.0889 0.0000 0.3526; neighbours 1 N at 2.28 Å, 2 O at 2.38 Å, 5 Se at 3.09–3.70 Å
Pr ×2 at 0.4092 0.5000 0.6508; neighbours 3 O at 2.32–2.36 Å, 5 Se at 3.07–3.50 Å
Pr ×2 at 0.1879 0.0000 0.9906; neighbours 3 N at 2.34–2.39 Å, 5 Se at 3.17–3.77 Å
Pr ×2 at 0.3128 0.5000 0.0083; neighbours 3 N at 2.33–2.38 Å, 5 Se at 3.21–3.80 Å
Pr ×2 at 0.2808 0.0000 0.3316; neighbours 1 N at 2.17 Å, 5 Se at 2.92–3.15 Å
Pr ×2 at 0.2186 0.5000 0.6665; neighbours 1 N at 2.16 Å, 5 Se at 2.92–3.18 Å
Pr ×2 at 0.0004 0.0000 0.0070; neighbours 1 N at 2.24 Å, 1 O at 2.40 Å, 4 Se at 2.94 Å
Pr ×2 at 0.4621 0.0000 0.3224; neighbours 2 N at 2.37 Å, 2 O at 2.39–2.42 Å, 3 Se at 3.08–3.55 Å
Pr ×2 at 0.0386 0.5000 0.6821; neighbours 4 O at 2.32–2.38 Å, 3 Se at 3.05–3.33 Å
Se ×2 at 0.1320 0.0000 0.6722; neighbours 6 Pr at 2.92–3.17 Å
Se ×2 at 0.3673 0.5000 0.3329; neighbours 6 Pr at 2.92–3.21 Å
Se ×2 at 0.3088 0.0000 0.6653; neighbours 7 Pr at 2.98–3.80 Å
Se ×2 at 0.1899 0.5000 0.3297; neighbours 7 Pr at 2.99–3.77 Å
Se ×2 at 0.4123 0.0000 0.9552; neighbours 7 Pr at 2.95–3.55 Å
Se ×2 at 0.0884 0.5000 0.0235; neighbours 7 Pr at 2.94–3.70 Å
N ×2 at 0.2781 0.0000 0.1009; neighbours 4 Pr at 2.17–2.38 Å
N ×2 at 0.2232 0.5000 0.8968; neighbours 4 Pr at 2.16–2.39 Å
N ×2 at 0.0011 0.0000 0.2450; neighbours 4 Pr at 2.24–2.37 Å
O ×2 at 0.4467 0.0000 0.5722; neighbours 4 Pr at 2.36–2.42 Å
O ×2 at 0.0530 0.5000 0.4424; neighbours 4 Pr at 2.32–2.39 Å
O ×2 at 0.4997 0.5000 0.7520; neighbours 4 Pr at 2.32–2.40 Å
Volume 153.6 Å³ per formula unit, formation energy -17.40 eV per formula unit

* * *

Mixtures of solids and their lowest-energy products at 0 K

PrN + Sm ⟶ Pr + SmN   -0.23 ± 0.3 eV
4 GeSe2 + 7 Cs2Se ⟶ Cs2Se3 + 4 Cs3GeSe3   -7.84 ± 1 eV
Pr2Te3 + PtTe2: no products of lower energy found
SrF2 + HgF2: no products of lower energy found
P2O5 + Ac2O3: no products of lower energy found
Li2Te + GeTe: no products of lower energy found
TiI4 + AlI3: no products of lower energy found
SnF4 + XeF6: no products of lower energy found
MnF2 + 2 V ⟶ VF2 + VMn   -0.33 ± 0.1 eV
AsI3 + 3 K ⟶ As + 3 KI   -9.48 ± 0.14 eV

* * *

PrN + Nd ⟶ Pr + NdN
Formation energies (eV): PrN -3.075; Nd 0.000; Pr 0.000; NdN -3.159.
ΔE = 1×(0.000) + 1×(-3.159) − 1×(-3.075) − 1×(0.000) ≈ -0.08 ± 0.3 eV

Er2S3 + Sc ⟶ 2 ErS + ScS
Formation energies (eV): Er2S3 -11.98; Sc 0.00; ErS -4.52; ScS -4.17.
ΔE = 2×(-4.52) + 1×(-4.17) − 1×(-11.98) − 1×(0.00) = -1.23 ± 0.2 eV

As2O3 + Pm2O3: no products of lower energy found

CaF2 + Be: no products of lower energy found

ZrF4 + Ag: no products of lower energy found

2 Tl2S + U ⟶ 4 Tl + US2
Formation energies (eV): Tl2S -0.87; U 0.00; Tl 0.00; US2 -5.49.
ΔE = 4×(0.00) + 1×(-5.49) − 2×(-0.87) − 1×(0.00) = -3.75 ± 0.6 eV

* * *

PrN + AlN: no products of lower energy found

Tc2O7 + 7 Be = 2 Tc + 7 BeO
Formation energies (kcal/mol): Tc2O7 −253; Be 0; Tc 0; BeO −146.
ΔE = 2×(0) + 7×(−146) − 1×(−253) − 7×(0) = −769 ± 7 kcal/mol

WS2 + Er2S3: no products of lower energy found

3 Na2O + WO2 = 2 Na + Na4WO5
Formation energies (kcal/mol): Na2O −99; WO2 −142; Na 0; Na4WO5 −502.
ΔE = 2×(0) + 1×(−502) − 3×(−99) − 1×(−142) = −63 ± 5 kcal/mol